Lowest-energy products of mixtures of solids, 0 K (computed, machine-learned potential)

3 SiCl4 + 4 Tm = 3 Si + 4 TmCl3
Formation energies (kcal/mol): SiCl4 -171; Tm 0; Si 0; TmCl3 -240.
ΔE = 3×(0) + 4×(-240) − 3×(-171) − 4×(0) = -447 ± 9 kcal/mol

TbCl3 + MnCl2: no products of lower energy found

3 SnO2 + 9 Li2O = Li2SnO3 + 2 Li8SnO6
Formation energies (kcal/mol): SnO2 -138.2519; Li2O -143.6329; Li2SnO3 -299.9564; Li8SnO6 -736.4939.
ΔE = 1×(-299.9564) + 2×(-736.4939) − 3×(-138.2519) − 9×(-143.6329) ≈ -65 ± 14 kcal/mol

CdBr2 + LuBr3: no products of lower energy found

3 PbO2 + 4 Eu = 3 Pb + 2 Eu2O3
Formation energies (kcal/mol): PbO2 -64.9; Eu 0.0; Pb 0.0; Eu2O3 -398.4.
ΔE = 3×(0.0) + 2×(-398.4) − 3×(-64.9) − 4×(0.0) ≈ -602 ± 6 kcal/mol

BeBr2 + PbBr2: no products of lower energy found


PdBr2 + Sr → Pd + SrBr2   -598 ± 8 kJ/mol
PCl3 + Nd → P + NdCl3   -718 ± 10 kJ/mol


GeF4 + RuF4: no products of lower energy found
As2Se3 + 5 FeSe = 3 FeSe2 + 2 FeAsSe   -233 ± 40 kJ/mol